Relaxed crystal structures (calculated, ±5 kJ/mol per atom)

NaFe6H12S4O29
Space group P2/m (No. 10), 52 atoms in the conventional cell
Cell: a = 6.938 Å, b = 7.223 Å, c = 10.069 Å, β = 93.63 °
Na ×1 at 0.5000 0.0000 0.5000; neighbours 12 O at 2.67–2.96 Å
Fe ×1 at 0.0000 0.0000 0.5000; neighbours 6 O at 1.97–2.05 Å
Fe ×1 at 0.5000 0.5000 0.0000; neighbours 6 O at 1.86–2.08 Å
Fe ×4 at 0.7446 0.2507 0.7462; neighbours 6 O at 1.94–2.04 Å
H ×2 at 0.4860 0.0000 0.1946; neighbours 1 O at 0.97 Å
H ×2 at 0.9751 0.5000 0.7010; neighbours 1 O at 0.97 Å
H ×4 at 0.6780 0.7825 0.9941; neighbours 1 O at 0.98 Å
H ×4 at 0.1816 0.2971 0.4884; neighbours 1 O at 0.98 Å
S ×2 at 0.8875 0.0000 0.1876; neighbours 4 O at 1.46–1.48 Å
S ×2 at 0.3696 0.5000 0.6878; neighbours 4 O at 1.46–1.48 Å
O ×2 at 0.3675 0.0000 0.2414; neighbours 1 H at 0.97 Å, 2 Fe at 1.98 Å, 1 Na at 2.71 Å
O ×2 at 0.8434 0.5000 0.7294; neighbours 1 H at 0.97 Å, 2 Fe at 1.94 Å
O ×4 at 0.6483 0.6849 0.9283; neighbours 1 H at 0.98 Å, 2 Fe at 1.86–2.04 Å
O ×4 at 0.1768 0.1867 0.4324; neighbours 1 H at 0.98 Å, 2 Fe at 1.97 Å, 1 Na at 2.67 Å
O ×2 at 0.7144 0.0000 0.0969; neighbours 1 S at 1.46 Å
O ×2 at 0.1934 0.5000 0.6004; neighbours 1 S at 1.46 Å
O ×2 at 0.8295 0.0000 0.3265; neighbours 1 S at 1.48 Å, 1 Fe at 2.05 Å, 1 Na at 2.96 Å
O ×2 at 0.3189 0.5000 0.8275; neighbours 1 S at 1.47 Å, 1 Fe at 2.08 Å
O ×4 at 0.0031 0.8330 0.1643; neighbours 1 S at 1.48 Å, 1 Fe at 2.01 Å
O ×4 at 0.4840 0.3327 0.6610; neighbours 1 S at 1.48 Å, 1 Fe at 2.04 Å, 1 Na at 2.90 Å
O ×1 at 0.0000 0.5000 0.0000
Volume 503.6 Å³ per formula unit, formation energy -6998 kJ/mol

Na2FeH8S2O12
Space group P2_1/c (No. 14), 50 atoms in the conventional cell
Cell: a = 5.472 Å, b = 8.184 Å, c = 11.096 Å, β = 99.75 °
Na ×4 at 0.6228 0.0727 0.8636; neighbours 6 O at 2.35–2.54 Å
Fe ×2 at 0.5000 0.0000 0.5000; neighbours 6 O at 2.09–2.16 Å
H ×4 at 0.2776 0.1387 0.6602; neighbours 1 O at 0.98 Å
H ×4 at 0.2668 0.9488 0.6856; neighbours 1 O at 0.98 Å
H ×4 at 0.1702 0.2019 0.3584; neighbours 1 O at 0.98 Å
H ×4 at 0.2588 0.2817 0.4829; neighbours 1 O at 0.97 Å
S ×4 at 0.8759 0.2873 0.6348; neighbours 4 O at 1.46–1.48 Å
O ×4 at 0.8211 0.1300 0.5707; neighbours 1 S at 1.48 Å, 1 Fe at 2.09 Å
O ×4 at 0.7089 0.4148 0.5778; neighbours 1 S at 1.46 Å, 2 Na at 2.35–2.41 Å
O ×4 at 0.1374 0.3293 0.6289; neighbours 1 S at 1.48 Å, 1 Na at 2.38 Å
O ×4 at 0.8537 0.2692 0.7656; neighbours 1 S at 1.48 Å, 1 Na at 2.41 Å
O ×4 at 0.3750 0.0379 0.6677; neighbours 2 H at 0.98 Å, 1 Fe at 2.11 Å, 1 Na at 2.38 Å
O ×4 at 0.3185 0.2178 0.4198; neighbours 2 H at 0.97 Å, 1 Fe at 2.16 Å, 1 Na at 2.54 Å
Volume 244.9 Å³ per formula unit, formation energy -3686 kJ/mol

* * *

Relaxed crystal structures (±1.2 kcal/mol per atom)

Nd2Fe15Si2H2
Space group C2/m (No. 12), 42 atoms in the conventional cell
Cell: a = 9.677 Å, b = 8.554 Å, c = 6.447 Å, β = 100.07 °
Nd ×4 at 0.1565 0.5000 0.3527; neighbours 2 H at 2.45 Å, 18 Fe at 2.97–3.36 Å, 1 Si at 3.07 Å
Fe ×4 at 0.0000 0.3123 0.0000; neighbours 9 Fe at 2.48–3.21 Å, 2 Si at 2.96 Å, 2 Nd at 2.97 Å
Fe ×8 at 0.8647 0.8573 0.7242; neighbours 1 H at 1.90 Å, 8 Fe at 2.43–2.73 Å, 2 Si at 2.66–2.69 Å, 2 Nd at 3.10 Å
Fe ×2 at 0.5000 0.5000 0.5000; neighbours 8 Fe at 2.44–2.47 Å, 2 Si at 2.58 Å, 2 Nd at 3.29 Å
Fe ×4 at 0.7500 0.2500 0.0000; neighbours 8 Fe at 2.43–2.48 Å, 2 Si at 2.60 Å, 2 Nd at 3.36 Å
Fe ×4 at 0.8358 0.5000 0.1522; neighbours 8 Fe at 2.44–2.57 Å, 1 Si at 2.56 Å, 3 Nd at 3.15–3.27 Å
Fe ×8 at 0.0957 0.2480 0.6594; neighbours 1 H at 1.96 Å, 8 Fe at 2.43–2.73 Å, 1 Si at 2.62 Å, 3 Nd at 3.05–3.25 Å
Si ×4 at 0.3991 0.5000 0.1020; neighbours 1 Si at 2.54 Å, 12 Fe at 2.56–2.96 Å, 1 Nd at 3.07 Å
H ×4 at 0.7500 0.7500 0.5000; neighbours 4 Fe at 1.90–1.96 Å, 2 Nd at 2.45 Å
Volume 262.7 Å³ per formula unit, formation energy -20 kcal/mol

Ni3Fe2H4Se6O20
Space group P-1 (No. 2), 35 atoms in the conventional cell
Cell: a = 6.437 Å, b = 7.940 Å, c = 8.479 Å, α = 86.10 °, β = 80.91 °, γ = 76.16 °
Fe ×2 at 0.1451 0.3969 0.1236; neighbours 6 O at 1.93–2.06 Å
Ni ×2 at 0.3211 0.6810 0.2655; neighbours 6 O at 2.01–2.11 Å
Ni ×1 at 0.5000 0.0000 0.0000; neighbours 6 O at 1.99–2.12 Å
H ×2 at 0.1397 0.6468 0.5555; neighbours 1 O at 0.98 Å
H ×2 at 0.3215 0.4759 0.5417; neighbours 1 O at 0.98 Å
Se ×2 at 0.6772 0.2920 0.1378; neighbours 3 O at 1.69–1.73 Å
Se ×2 at 0.2552 0.0714 0.3779; neighbours 3 O at 1.66–1.72 Å
Se ×2 at 0.1918 0.2108 0.7715; neighbours 3 O at 1.67–1.74 Å
O ×2 at 0.2812 0.5939 0.4973; neighbours 2 H at 0.98 Å, 1 Ni at 2.04 Å
O ×2 at 0.3864 0.3048 0.6812; neighbours 1 Se at 1.67 Å, 1 Ni at 2.03 Å
O ×2 at 0.2291 0.2012 0.9713; neighbours 1 Se at 1.74 Å, 1 Fe at 2.01 Å, 1 Ni at 2.10 Å
O ×2 at 0.0319 0.6214 0.2395; neighbours 1 Se at 1.72 Å, 1 Fe at 2.02 Å, 1 Ni at 2.07 Å
O ×2 at 0.4678 0.0563 0.2294; neighbours 1 Se at 1.69 Å, 1 Ni at 1.99 Å
O ×2 at 0.0817 0.2521 0.3091; neighbours 1 Se at 1.72 Å, 1 Fe at 1.93 Å
O ×2 at 0.1424 0.9122 0.3449; neighbours 1 Se at 1.66 Å, 1 Ni at 2.01 Å
O ×2 at 0.3317 0.7987 0.0349; neighbours 1 Se at 1.69 Å, 2 Ni at 2.11 Å
O ×2 at 0.8346 0.4385 0.0741; neighbours 1 Se at 1.73 Å, 2 Fe at 2.05 Å
O ×2 at 0.4273 0.4337 0.1676; neighbours 1 Se at 1.72 Å, 1 Fe at 2.00 Å, 1 Ni at 2.10 Å
Volume 415.3 Å³ per formula unit, formation energy -937 kcal/mol

FeHO2
Space group Cm (No. 8), 8 atoms in the conventional cell
Cell: a = 5.233 Å, b = 3.022 Å, c = 4.647 Å, β = 90.25 °
Fe ×2 at 0.0009 0.0000 0.9997; neighbours 6 O at 1.95–2.08 Å
H ×2 at 0.6650 0.0000 0.5464; neighbours 1 O at 0.97 Å
O ×2 at 0.3350 0.0000 0.1892; neighbours 3 Fe at 1.95 Å
O ×2 at 0.6666 0.0000 0.7545; neighbours 1 H at 0.97 Å, 3 Fe at 2.08 Å
Volume 36.7 Å³ per formula unit, formation energy -131 kcal/mol